# Relaxed crystal structures (computed, ±0.07 eV per atom)

### LiVP4O12
Space group C2/m (No. 12), 72 atoms in the conventional cell
Cell: a = 16.911 Å, b = 12.166 Å, c = 5.152 Å, β = 101.50 °
Li ×4 at 0.9089 0.5000 0.9661; neighbours 2 O at 1.82 Å
V ×4 at 0.2500 0.7500 0.5000; neighbours 6 O at 1.96–2.04 Å
P ×8 at 0.6843 0.6201 0.9686; neighbours 4 O at 1.49–1.58 Å
P ×8 at 0.0784 0.7134 0.6733; neighbours 4 O at 1.46–1.60 Å
O ×8 at 0.2931 0.3735 0.7374; neighbours 1 P at 1.49 Å, 1 V at 1.98 Å
O ×8 at 0.1039 0.8140 0.8711; neighbours 2 P at 1.57–1.60 Å
O ×4 at 0.0000 0.2329 0.5000; neighbours 2 P at 1.58 Å
O ×8 at 0.2521 0.6508 0.1818; neighbours 1 P at 1.49 Å, 1 V at 2.04 Å
O ×8 at 0.8603 0.2995 0.4993; neighbours 1 P at 1.50 Å, 1 V at 1.96 Å
O ×4 at 0.3477 0.5000 0.1102; neighbours 2 P at 1.58 Å
O ×8 at 0.9412 0.6172 0.1812; neighbours 1 P at 1.46 Å, 1 Li at 1.82 Å
Volume 259.6 Å³ per formula unit, formation energy -44.68 eV per formula unit

### LiCo3O2F6
Space group P2_1/c (No. 14), 24 atoms in the conventional cell
Cell: a = 5.420 Å, b = 4.522 Å, c = 10.105 Å, β = 97.28 °
Li ×2 at 0.0000 0.0000 0.5000; neighbours 6 F at 1.91–2.09 Å
Co ×2 at 0.5000 0.0000 0.0000; neighbours 2 O at 1.92 Å, 4 F at 1.93–1.96 Å
Co ×4 at 0.7327 0.0298 0.7450; neighbours 2 O at 1.78–2.01 Å, 4 F at 1.97–2.01 Å
O ×4 at 0.5289 0.3106 0.6708; neighbours 3 Co at 1.78–2.01 Å
F ×4 at 0.7231 0.8066 0.5753; neighbours 2 Co at 1.93–1.99 Å, 1 Li at 1.97 Å
F ×4 at 0.2253 0.6996 0.5725; neighbours 1 Li at 1.91 Å, 2 Co at 1.96–1.98 Å
F ×4 at 0.0335 0.2187 0.6839; neighbours 2 Co at 1.97–2.01 Å, 1 Li at 2.09 Å
Volume 122.8 Å³ per formula unit, formation energy -24.19 eV per formula unit

### Lu2NiSn6
Space group Cmmm (No. 65), 18 atoms in the conventional cell
Cell: a = 4.258 Å, b = 22.062 Å, c = 4.345 Å
Lu ×4 at 0.5000 0.3214 0.5000; neighbours 10 Sn at 3.09–3.37 Å, 6 Lu at 3.80–4.35 Å
Ni ×2 at 0.0000 0.5000 0.0000; neighbours 8 Sn at 2.65–2.67 Å
Sn ×4 at 0.0000 0.2955 0.0000; neighbours 2 Sn at 2.93 Å, 6 Lu at 3.09–3.37 Å
Sn ×4 at 0.0000 0.4296 0.5000; neighbours 2 Ni at 2.67 Å, 5 Sn at 3.04–3.11 Å, 2 Lu at 3.20 Å
Sn ×4 at 0.0000 0.0717 0.0000; neighbours 2 Ni at 2.65 Å, 5 Sn at 3.04–3.16 Å, 2 Lu at 3.21 Å
Volume 204.1 Å³ per formula unit, formation energy -4.43 eV per formula unit

### Na2NiGaF7
Space group Imma (No. 74), 44 atoms in the conventional cell
Cell: a = 7.100 Å, b = 10.148 Å, c = 7.387 Å
Na ×4 at 0.7500 0.7500 0.7500; neighbours 8 F at 2.43–2.72 Å
Na ×4 at 0.0000 0.0000 0.5000; neighbours 8 F at 2.20–2.74 Å
Ga ×4 at 0.0000 0.5000 0.0000; neighbours 6 F at 1.87–1.90 Å
Ni ×4 at 0.2500 0.7500 0.2500; neighbours 6 F at 1.95–1.98 Å
F ×4 at 0.0000 0.2500 0.6402; neighbours 2 Ni at 1.95 Å, 2 Na at 2.74 Å
F ×8 at 0.0000 0.4121 0.2275; neighbours 1 Ga at 1.90 Å, 3 Na at 2.20–2.43 Å
F ×16 at 0.6952 0.1149 0.5638; neighbours 1 Ga at 1.87 Å, 1 Ni at 1.98 Å, 2 Na at 2.50–2.72 Å
Volume 133.1 Å³ per formula unit, formation energy -31.19 eV per formula unit

### GeO2
Space group P4_2/mnm (No. 136), 6 atoms in the conventional cell
Cell: a = 4.380 Å, c = 2.856 Å
Ge ×2 at 0.0000 0.0000 0.5000; neighbours 6 O at 1.87–1.89 Å, 2 Ge at 2.86 Å
O ×4 at 0.1941 0.1941 0.0000; neighbours 3 Ge at 1.87–1.89 Å
Volume 27.4 Å³ per formula unit, formation energy -6.01 eV per formula unit

### UAl2
Space group Fd-3m (No. 227), 24 atoms in the conventional cell, origin choice 2
Cell: a = 7.729 Å
U ×8 at 0.8750 0.3750 0.3750; neighbours 12 Al at 3.20 Å, 4 U at 3.35 Å
Al ×16 at 0.5000 0.0000 0.0000; neighbours 6 Al at 2.73 Å, 6 U at 3.20 Å
Volume 57.7 Å³ per formula unit, formation energy -0.96 eV per formula unit